Relaxed crystal structure (calculated, ±0.03 eV/atom)

### LiCo4O8
Space group C2/m (No. 12), 26 atoms in the conventional cell
Cell: a = 9.655 Å, b = 5.577 Å, c = 5.020 Å, β = 109.57 °
Li ×2 at 0.0000 0.5000 0.0000; neighbours 6 O at 2.09–2.12 Å
Co ×4 at 0.2518 0.5000 0.5111; neighbours 6 O at 1.86–1.88 Å
Co ×4 at 0.0000 0.7501 0.5000; neighbours 6 O at 1.86–1.88 Å
O ×4 at 0.3810 0.5000 0.3068; neighbours 3 Co at 1.86 Å
O ×8 at 0.1308 0.7427 0.2966; neighbours 3 Co at 1.87 Å, 1 Li at 2.09 Å
O ×4 at 0.8835 0.5000 0.2917; neighbours 3 Co at 1.88 Å, 1 Li at 2.12 Å
Volume 127.3 Å³ per formula unit, formation energy -1.195 eV/atom

---

Relaxed crystal structure (±0.07 eV per atom)

AcY3
Space group Pm-3m (No. 221), 4 atoms in the conventional cell
Cell: a = 5.193 Å
Ac ×1; neighbours 12 Y at 3.67 Å, 6 Ac at 5.19 Å
Y ×3; neighbours 8 Y at 3.67 Å, 4 Ac at 3.67 Å
Volume 140.1 Å³ per formula unit, formation energy 0.28 eV per formula unit
Same arrangement of atoms: TbAl3, ErGa3, TaZn3, Be3Fe